# Relaxed crystal structures (calculated, ±3 kJ/mol per atom)

K2NaNdCl6
Space group Fm-3m (No. 225), 40 atoms in the conventional cell
Cell: a = 10.665 Å
K ×8; neighbours 12 Cl at 3.77 Å
Na ×4; neighbours 6 Cl at 2.66 Å
Nd ×4; neighbours 6 Cl at 2.68 Å
Cl ×24; neighbours 1 Na at 2.66 Å, 1 Nd at 2.68 Å, 4 K at 3.77 Å
Volume 303.2 Å³ per formula unit, formation energy -2265 kJ/mol

---

K2NaS2ClO6
Space group P4/n (No. 85), 48 atoms in the conventional cell
Cell: a = 11.980 Å, c = 5.486 Å
K ×8; neighbours 7 O at 2.77–3.33 Å, 2 Cl at 3.09 Å
Na ×2; neighbours 4 O at 2.50 Å, 2 Cl at 2.70–2.79 Å
Na ×2; neighbours 4 O at 2.32 Å, 2 Cl at 2.74 Å
S ×8; neighbours 3 O at 1.45 Å, 1 S at 2.12 Å
Cl ×2; neighbours 2 Na at 2.70–2.79 Å, 4 K at 3.10 Å
Cl ×2; neighbours 2 Na at 2.74 Å, 4 K at 3.09 Å
O ×8; neighbours 1 S at 1.45 Å, 1 Na at 2.32 Å, 2 K at 2.94–3.33 Å
O ×8; neighbours 1 S at 1.45 Å, 1 Na at 2.50 Å, 2 K at 2.95 Å
O ×8; neighbours 1 S at 1.45 Å, 3 K at 2.77–2.88 Å
Volume 196.8 Å³ per formula unit, formation energy -2217 kJ/mol